Crystal structure (computed, ±0.7 kcal/mol per atom)

Tm6MnGe2S14
Space group P3 (No. 143), 23 atoms in the conventional cell
Cell: a = 9.601 Å, c = 5.833 Å
Tm ×3 at 0.3044 0.1126 0.7399; neighbours 8 S at 2.68–3.42 Å
Tm ×3 at 0.0259 0.5506 0.2325; neighbours 8 S at 2.67–3.38 Å
Mn ×1 at 0.6667 0.3333 0.5383; neighbours 6 S at 2.53–2.59 Å
Ge ×1 at 0.0000 0.0000 0.1643; neighbours 4 S at 2.19–2.22 Å
Ge ×1 at 0.3333 0.6667 0.6559; neighbours 4 S at 2.19–2.21 Å
S ×3 at 0.1461 0.2390 0.0017; neighbours 1 Ge at 2.22 Å, 3 Tm at 2.75–2.97 Å
S ×3 at 0.1884 0.4275 0.4943; neighbours 1 Ge at 2.21 Å, 3 Tm at 2.77–3.00 Å
S ×1 at 0.0000 0.0000 0.5390; neighbours 1 Ge at 2.19 Å, 3 Tm at 2.81 Å
S ×1 at 0.3333 0.6667 0.0315; neighbours 1 Ge at 2.19 Å, 3 Tm at 2.84 Å
S ×3 at 0.4114 0.1832 0.3046; neighbours 1 Mn at 2.53 Å, 4 Tm at 2.67–3.42 Å
S ×3 at 0.9217 0.4851 0.7914; neighbours 1 Mn at 2.59 Å, 4 Tm at 2.68–3.38 Å
Volume 465.6 Å³ per formula unit, formation energy -944 kcal/mol

---

Polymorphs of TmMnGe (±0.5 kcal/mol)

a) Pnma, 57.0 Å³ per formula unit, energy above the lowest 0.0 kcal/mol; a = 6.973 Å, b = 4.045 Å, c = 8.084 Å
   Tm (0.032, 0.750, 0.824): 5 Ge at 2.92–2.95 Å, 6 Mn at 3.15–3.35 Å, 6 Tm at 3.52–4.04 Å
   Mn (0.865, 0.250, 0.556): 4 Ge at 2.61–2.71 Å, 2 Mn at 2.90 Å, 6 Tm at 3.15–3.35 Å
   Ge (0.764, 0.750, 0.372): 4 Mn at 2.61–2.71 Å, 5 Tm at 2.92–2.95 Å

b) P-62m, 56.7 Å³ per formula unit, energy above the lowest 0.1 kcal/mol; a = 6.956 Å, c = 4.063 Å
   Tm (0.000, 0.585, 0.000): 5 Ge at 2.88–2.92 Å, 6 Mn at 3.15–3.23 Å, 6 Tm at 3.63–4.06 Å
   Mn (0.760, 0.760, 0.500): 4 Ge at 2.63–2.70 Å, 2 Mn at 2.89 Å, 6 Tm at 3.15–3.23 Å
   Ge (0.333, 0.667, 0.500): 3 Mn at 2.70 Å, 6 Tm at 2.92 Å
   Ge (0.000, 0.000, 0.000): 6 Mn at 2.63 Å, 3 Tm at 2.88 Å

---

Polymorphs of TmNiGe

a) Pnma, 50.7 Å³ per formula unit, relative energy 0.0 kcal/mol
   Tm: 6 Ni at 2.87–3.12 Å, 6 Ge at 2.91–3.04 Å, 8 Tm at 3.44–4.70 Å
   Ni: 4 Ge at 2.42–2.64 Å, 6 Tm at 2.87–3.12 Å
   Ge: 4 Ni at 2.42–2.64 Å, 6 Tm at 2.91–3.04 Å
b) C2/m, 51.4 Å³ per formula unit, relative energy 7.0 kcal/mol
   Tm: 6 Ni at 2.90–3.17 Å, 6 Ge at 2.94–3.11 Å, 6 Tm at 3.33–4.09 Å
   Ni: 3 Ge at 2.37–2.56 Å, 1 Ni at 2.64 Å, 6 Tm at 2.90–3.17 Å
   Ge: 3 Ni at 2.37–2.56 Å, 1 Ge at 2.67 Å, 6 Tm at 2.94–3.11 Å

---

Crystal structures (±0.05 eV per atom)

TmGe2
Space group Cmcm (No. 63), 12 atoms in the conventional cell
Cell: a = 3.977 Å, b = 15.728 Å, c = 3.848 Å
Tm ×4 at 0.0000 0.3958 0.2500; neighbours 10 Ge at 2.88–3.17 Å, 6 Tm at 3.80–3.98 Å
Ge ×4 at 0.0000 0.0528 0.2500; neighbours 2 Ge at 2.54 Å, 6 Tm at 2.88–3.17 Å
Ge ×4 at 0.0000 0.2467 0.7500; neighbours 4 Ge at 2.77 Å, 4 Tm at 3.00–3.03 Å
Volume 60.2 Å³ per formula unit, formation energy -2.01 eV per formula unit

TmZnGe
Space group P6_3/mmc (No. 194), 12 atoms in the conventional cell
Cell: a = 4.169 Å, c = 15.306 Å
Tm ×2 at 0.0000 0.0000 0.7500; neighbours 6 Zn at 2.87 Å, 6 Ge at 3.19 Å, 8 Tm at 3.83–4.17 Å
Tm ×2 at 0.0000 0.0000 0.5000; neighbours 6 Ge at 2.97 Å, 6 Zn at 3.31 Å, 8 Tm at 3.83–4.17 Å
Zn ×4 at 0.6667 0.3333 0.6483; neighbours 3 Ge at 2.47 Å, 6 Tm at 2.87–3.31 Å
Ge ×4 at 0.6667 0.3333 0.1134; neighbours 3 Zn at 2.47 Å, 6 Tm at 2.97–3.19 Å
Volume 57.6 Å³ per formula unit, formation energy -2.15 eV per formula unit

---

Crystal structure (±5 kJ/mol per atom)

### Tm3Fe4Ge4
Space group Immm (No. 71), 22 atoms in the conventional cell
Cell: a = 4.091 Å, b = 6.774 Å, c = 13.346 Å
Tm ×2; neighbours 6 Ge at 2.90–2.96 Å, 8 Fe at 3.37 Å, 6 Tm at 3.78–4.09 Å
Tm ×4; neighbours 8 Ge at 2.89–3.62 Å, 6 Fe at 2.91–3.04 Å, 5 Tm at 3.35–4.09 Å
Fe ×8; neighbours 4 Ge at 2.47–2.53 Å, 3 Fe at 2.49–2.96 Å, 5 Tm at 2.91–3.37 Å
Ge ×4; neighbours 6 Fe at 2.47–2.53 Å, 5 Tm at 2.89–3.62 Å
Ge ×4; neighbours 2 Fe at 2.50 Å, 1 Ge at 2.65 Å, 6 Tm at 2.90–2.96 Å
Volume 184.9 Å³ per formula unit, formation energy -591 kJ/mol

---

Crystal structures (±1.2 kcal/mol per atom)

Li2Tm3Ge3
Space group Cmcm (No. 63), 32 atoms in the conventional cell
Cell: a = 4.137 Å, b = 11.022 Å, c = 13.935 Å
Li ×8 at 0.0000 0.2203 0.4204; neighbours 4 Ge at 2.51–2.68 Å, 2 Li at 3.10 Å, 6 Tm at 3.12–3.28 Å
Tm ×8 at 0.0000 0.0733 0.8837; neighbours 7 Ge at 2.97–3.74 Å, 4 Li at 3.12–3.28 Å, 7 Tm at 3.62–4.14 Å
Tm ×4 at 0.0000 0.3630 0.7500; neighbours 5 Ge at 2.88–3.35 Å, 4 Li at 3.28 Å, 8 Tm at 3.62–4.14 Å
Ge ×8 at 0.0000 0.4006 0.9545; neighbours 3 Li at 2.51–2.64 Å, 1 Ge at 2.53 Å, 6 Tm at 2.88–3.74 Å
Ge ×4 at 0.5000 0.1671 0.7500; neighbours 2 Li at 2.68 Å, 7 Tm at 2.97–3.35 Å
Volume 158.9 Å³ per formula unit, formation energy −136 kcal/mol

LiCu3O3
Space group P4mm (No. 99), 7 atoms in the conventional cell
Cell: a = 2.822 Å, c = 8.556 Å
Li ×1 at 0.5000 0.5000 0.7594; neighbours 5 O at 2.00–2.23 Å
Cu ×1 at 0.0000 0.0000 0.9869; neighbours 2 O at 1.78–1.89 Å
Cu ×1 at 0.5000 0.5000 0.2374; neighbours 5 O at 2.01–2.24 Å
Cu ×1 at 0.0000 0.0000 0.5303; neighbours 5 O at 2.01–2.12 Å
O ×1 at 0.0000 0.0000 0.7786; neighbours 2 Cu at 1.78–2.12 Å, 4 Li at 2.00 Å
O ×1 at 0.0000 0.0000 0.2082; neighbours 5 Cu at 1.89–2.01 Å
O ×1 at 0.5000 0.5000 0.4991; neighbours 5 Cu at 2.01–2.24 Å, 1 Li at 2.23 Å
Volume 68.1 Å³ per formula unit, formation energy −148 kcal/mol

KNaEuTaO5
Space group P4/nmm (No. 129), 18 atoms in the conventional cell, origin choice 2
Cell: a = 5.658 Å, c = 8.196 Å
K ×2 at 0.7500 0.2500 0.0000; neighbours 12 O at 2.84–3.38 Å
Na ×2 at 0.7500 0.7500 0.2408; neighbours 5 O at 2.27 Å
Eu ×2 at 0.7500 0.2500 0.5000; neighbours 8 O at 2.43 Å
Ta ×2 at 0.7500 0.7500 0.7393; neighbours 5 O at 1.84–1.95 Å
O ×8 at 0.5179 0.5179 0.6678; neighbours 1 Ta at 1.95 Å, 1 Na at 2.27 Å, 2 Eu at 2.43 Å, 2 K at 3.38 Å
O ×2 at 0.7500 0.7500 0.9641; neighbours 1 Ta at 1.84 Å, 1 Na at 2.27 Å, 4 K at 2.84 Å
Volume 131.2 Å³ per formula unit, formation energy −604 kcal/mol

---

Tm11Ge10
Space group I4/mmm (No. 139), 84 atoms in the conventional cell
Cell: a = 10.682 Å, c = 16.014 Å
Tm ×16 at 0.7513 0.5000 0.3112; neighbours 7 Ge at 2.83–3.25 Å, 10 Tm at 3.43–4.24 Å
Tm ×8 at 0.6824 0.6824 0.5000; neighbours 7 Ge at 2.73–3.32 Å, 10 Tm at 3.67–3.90 Å
Tm ×4 at 0.5000 0.5000 0.1612; neighbours 9 Ge at 3.17–3.62 Å, 8 Tm at 3.59 Å
Tm ×16 at 0.8243 0.5000 0.1028; neighbours 7 Ge at 2.84–3.01 Å, 8 Tm at 3.29–3.77 Å
Ge ×8 at 0.0000 0.3621 0.0000; neighbours 8 Tm at 2.73–3.25 Å
Ge ×4 at 0.5000 0.5000 0.3875; neighbours 9 Tm at 2.95–3.62 Å
Ge ×8 at 0.3786 0.3786 0.0000; neighbours 2 Ge at 2.59 Å, 7 Tm at 2.96–3.17 Å
Ge ×4 at 0.0000 0.5000 0.2500; neighbours 8 Tm at 2.83–3.01 Å
Ge ×16 at 0.7090 0.7090 0.1805; neighbours 1 Ge at 2.55 Å, 8 Tm at 2.84–3.32 Å
Volume 456.8 Å³ per formula unit, formation energy -451 kcal/mol
Same arrangement of atoms: Er11Ge10, Lu11Ge10, Sc11Ge10, Ho11Ge10

CsCOF3
Space group P2_1/c (No. 14), 24 atoms in the conventional cell
Cell: a = 5.873 Å, b = 7.650 Å, c = 9.349 Å, β = 90.82 °
Cs ×4 at 0.2260 0.6556 0.1798; neighbours 3 O at 3.01–3.07 Å, 9 F at 3.11–3.62 Å
C ×4 at 0.2423 0.2976 0.5664; neighbours 1 O at 1.23 Å, 3 F at 1.39–1.42 Å
O ×4 at 0.0700 0.2905 0.0826; neighbours 1 C at 1.23 Å, 3 Cs at 3.01–3.07 Å
F ×4 at 0.2659 0.1195 0.9352; neighbours 1 C at 1.39 Å, 3 Cs at 3.19–3.62 Å
F ×4 at 0.4508 0.2945 0.0791; neighbours 1 C at 1.42 Å, 3 Cs at 3.11–3.21 Å
F ×4 at 0.2772 0.0658 0.1642; neighbours 1 C at 1.40 Å, 3 Cs at 3.16–3.38 Å
Volume 105.0 Å³ per formula unit, formation energy -299 kcal/mol

YSbO3
Space group R3m (No. 160), 15 atoms in the conventional cell
Cell: a = 6.193 Å, c = 7.894 Å
Y ×3 at 0.0000 0.0000 0.9133; neighbours 6 O at 2.19–2.38 Å, 1 Sb at 3.02 Å
Sb ×3 at 0.0000 0.0000 0.5308; neighbours 3 O at 1.97 Å, 1 Y at 3.02 Å
O ×9 at 0.7103 0.8552 0.6853; neighbours 1 Sb at 1.97 Å, 2 Y at 2.19–2.38 Å
Volume 87.4 Å³ per formula unit, formation energy -309 kcal/mol

RbLiMg6
Space group Pm (No. 6), 16 atoms in the conventional cell
Cell: a = 5.667 Å, b = 5.084 Å, c = 15.966 Å, β = 90.29 °
Rb ×1 at 0.3608 0.0000 0.2290; neighbours 2 Li at 3.26–4.05 Å, 12 Mg at 3.63–4.23 Å, 2 Rb at 5.08 Å
Rb ×1 at 0.1212 0.0000 0.7264; neighbours 2 Li at 3.26–4.25 Å, 12 Mg at 3.67–4.42 Å, 2 Rb at 5.08 Å
Li ×1 at 0.7690 0.0000 0.0862; neighbours 6 Mg at 2.90–3.14 Å, 2 Rb at 3.26–4.05 Å
Li ×1 at 0.7357 0.0000 0.5745; neighbours 7 Mg at 2.85–3.32 Å, 2 Rb at 3.26–4.25 Å
Mg ×1 at 0.2717 0.0000 0.4922; neighbours 2 Li at 2.93–3.32 Å, 8 Mg at 3.08–3.32 Å, 2 Rb at 3.84–4.23 Å
Mg ×1 at 0.7925 0.0000 0.3975; neighbours 1 Li at 2.85 Å, 8 Mg at 3.10–3.32 Å, 2 Rb at 3.63–4.21 Å
Mg ×1 at 0.5388 0.5000 0.0038; neighbours 9 Mg at 3.08–3.31 Å, 2 Li at 3.14 Å
Mg ×1 at 0.0351 0.5000 0.0964; neighbours 2 Li at 2.96 Å, 6 Mg at 3.09–3.24 Å, 2 Rb at 3.78 Å
Mg ×1 at 0.9024 0.5000 0.2894; neighbours 5 Mg at 3.14–3.37 Å, 4 Rb at 3.76–4.10 Å
Mg ×1 at 0.4582 0.5000 0.4059; neighbours 8 Mg at 3.08–3.23 Å, 2 Rb at 3.84 Å
Mg ×1 at 0.7177 0.0000 0.9056; neighbours 1 Li at 2.90 Å, 8 Mg at 3.09–3.22 Å, 2 Rb at 3.67–4.42 Å
Mg ×1 at 0.2318 0.0000 0.9926; neighbours 1 Li at 3.02 Å, 8 Mg at 3.08–3.24 Å, 2 Rb at 3.84–4.29 Å
Mg ×1 at 0.4731 0.5000 0.6002; neighbours 2 Li at 2.98 Å, 6 Mg at 3.10–3.29 Å, 2 Rb at 3.81 Å
Mg ×1 at 0.9656 0.5000 0.4992; neighbours 9 Mg at 3.08–3.37 Å, 2 Li at 3.10 Å
Mg ×1 at 0.5780 0.5000 0.7978; neighbours 6 Mg at 3.15–3.45 Å, 4 Rb at 3.80–4.16 Å
Mg ×1 at 0.0485 0.5000 0.9032; neighbours 9 Mg at 3.09–3.45 Å, 2 Rb at 3.82 Å
Volume 230.0 Å³ per formula unit, formation energy 25 kcal/mol

---

Crystal structures (±5 kJ/mol per atom)

### Tm2Ge2O7
Space group P4_12_12 (No. 92), 44 atoms in the conventional cell
Cell: a = 6.742 Å, c = 12.260 Å
Tm ×8 at 0.6463 0.1254 0.3642
Ge ×8 at 0.8480 0.1000 0.8811
O ×8 at 0.8575 0.3179 0.9559
O ×8 at 0.6613 0.9362 0.9289
O ×4 at 0.8037 0.1963 0.7500
O ×8 at 0.0781 0.9670 0.6226
Volume 139.3 Å³ per formula unit, formation energy -3163 kJ/mol
Same arrangement of atoms: Lu2Si2O7, Tb2Ge2O7, Eu2Ge2O7, Lu2Ge2O7

### LiCu2C3O9
Space group P1 (No. 1), 30 atoms in the conventional cell
Cell: a = 7.475 Å, b = 7.589 Å, c = 7.646 Å, α = 104.80 °, β = 114.73 °, γ = 107.90 °
Li ×1 at 0.6078 0.8131 0.3307
Li ×1 at 0.8285 0.9649 0.9325
Cu ×1 at 0.5380 0.4363 0.5481
Cu ×1 at 0.0204 0.4696 0.8689
Cu ×1 at 0.4278 0.9822 0.9550
Cu ×1 at 0.1578 0.1675 0.6231
C ×1 at 0.2785 0.2874 0.1099
C ×1 at 0.9367 0.8157 0.6565
C ×1 at 0.7750 0.2306 0.4086
C ×1 at 0.3975 0.6065 0.8279
C ×1 at 0.6177 0.2191 0.8125
C ×1 at 0.1692 0.8561 0.2193
O ×1 at 0.3281 0.4191 0.2840
O ×1 at 0.1014 0.2102 0.9316
O ×1 at 0.7560 0.7542 0.6555
O ×1 at 0.3756 0.9101 0.3331
O ×1 at 0.9461 0.2781 0.5907
O ×1 at 0.7049 0.3667 0.4089
O ×1 at 0.3385 0.5957 0.9618
O ×1 at 0.6909 0.0641 0.2492
O ×1 at 0.9387 0.8896 0.5214
O ×1 at 0.4253 0.2273 0.1044
O ×1 at 0.1019 0.8005 0.7846
O ×1 at 0.3588 0.4412 0.6830
O ×1 at 0.4985 0.7791 0.8360
O ×1 at 0.7460 0.1895 0.9544
O ×1 at 0.4049 0.1126 0.7173
O ×1 at 0.7019 0.3586 0.7564
O ×1 at 0.0607 0.6543 0.1296
O ×1 at 0.0805 0.9685 0.1980
Volume 167.9 Å³ per formula unit, formation energy -1820 kJ/mol

### SmMn5Co7
Space group Imm2 (No. 44), 26 atoms in the conventional cell
Cell: a = 4.691 Å, b = 8.524 Å, c = 8.388 Å
Sm ×2 at 0.0000 0.0000 0.0028
Mn ×8 at 0.7479 0.7547 0.2494
Mn ×2 at 0.5000 0.0000 0.7785
Co ×2 at 0.0000 0.0000 0.3590
Co ×2 at 0.0000 0.0000 0.6391
Co ×4 at 0.5000 0.8618 0.5006
Co ×2 at 0.5000 0.0000 0.2241
Co ×4 at 0.0000 0.2655 0.4987
Volume 167.7 Å³ per formula unit, formation energy 53 kJ/mol